Relaxed crystal structures (computed, machine-learned potential, ±0.7 kcal/mol per atom)

### SnTa4O12
Space group Imm2 (No. 44), 34 atoms in the conventional cell
Cell: a = 7.505 Å, b = 7.602 Å, c = 7.753 Å
Ta ×8 at 0.2399 0.2632 0.7616; neighbours 6 O at 1.90–2.22 Å
Sn ×2 at 0.5000 0.0000 0.5926; neighbours 8 O at 2.07–2.55 Å
O ×8 at 0.8164 0.3145 0.9961; neighbours 2 Ta at 1.91–2.22 Å, 1 Sn at 2.11 Å
O ×4 at 0.5000 0.2781 0.7761; neighbours 2 Ta at 1.96 Å, 1 Sn at 2.55 Å
O ×4 at 0.7005 0.0000 0.7762; neighbours 2 Ta at 2.05 Å, 1 Sn at 2.07 Å
O ×4 at 0.7832 0.5000 0.6846; neighbours 2 Ta at 1.90 Å
O ×4 at 0.0000 0.2049 0.7013; neighbours 2 Ta at 1.91 Å
Volume 221.1 Å³ per formula unit, formation energy -1081 kcal/mol

---

### SnTaO3
Space group Pm-3m (No. 221), 5 atoms in the conventional cell
Cell: a = 4.022 Å
Ta ×1 at 0.0000 0.0000 0.0000; neighbours 6 O at 2.01 Å
Sn ×1 at 0.5000 0.5000 0.5000; neighbours 12 O at 2.84 Å
O ×3 at 0.0000 0.5000 0.0000; neighbours 2 Ta at 2.01 Å, 4 Sn at 2.84 Å
Volume 65.1 Å³ per formula unit, formation energy -241 kcal/mol

---

### Sn2Ta2O7
Space group P1 (No. 1), 22 atoms in the conventional cell
Cell: a = 7.484 Å, b = 7.487 Å, c = 7.526 Å, α = 119.03 °, β = 90.81 °, γ = 119.82 °
Ta ×1 at 0.6283 0.2560 0.8834; neighbours 6 O at 1.91–2.10 Å
Ta ×1 at 0.6292 0.2561 0.3830; neighbours 6 O at 1.89–2.10 Å
Ta ×1 at 0.1279 0.7553 0.3824; neighbours 6 O at 1.89–2.10 Å
Ta ×1 at 0.6261 0.7524 0.3780; neighbours 6 O at 1.88–2.16 Å
Sn ×1 at 0.1414 0.2170 0.3535; neighbours 6 O at 1.96–2.93 Å
Sn ×1 at 0.1103 0.2244 0.8452; neighbours 6 O at 2.15–2.90 Å
Sn ×1 at 0.6190 0.7238 0.8451; neighbours 6 O at 2.16–2.82 Å
Sn ×1 at 0.1088 0.7358 0.8304; neighbours 5 O at 2.01–2.92 Å
O ×1 at 0.2568 0.4093 0.6696; neighbours 4 Sn at 1.96–2.92 Å
O ×1 at 0.9493 0.8894 0.8395; neighbours 3 Sn at 2.01–2.16 Å
O ×1 at 0.9339 0.5210 0.0940; neighbours 2 Ta at 1.89–2.00 Å
O ×1 at 0.6891 0.0235 0.3468; neighbours 2 Ta at 1.90–1.98 Å, 1 Sn at 2.93 Å
O ×1 at 0.5697 0.5208 0.0881; neighbours 2 Ta at 1.88–2.10 Å, 2 Sn at 2.82–2.90 Å
O ×1 at 0.5711 0.1608 0.0945; neighbours 2 Ta at 1.89–2.01 Å
O ×1 at 0.9447 0.8985 0.4623; neighbours 2 Ta at 1.99–2.06 Å, 2 Sn at 2.42–2.64 Å
O ×1 at 0.9470 0.5192 0.4669; neighbours 2 Ta at 2.01–2.02 Å, 1 Sn at 2.29 Å
O ×1 at 0.5606 0.5163 0.4614; neighbours 2 Ta at 2.00–2.07 Å, 2 Sn at 2.43–2.59 Å
O ×1 at 0.3241 0.6579 0.3474; neighbours 2 Ta at 1.91–1.97 Å, 1 Sn at 2.90 Å
O ×1 at 0.6878 0.3987 0.7125; neighbours 2 Ta at 1.97–2.10 Å, 2 Sn at 2.47–2.63 Å
O ×1 at 0.3131 0.0149 0.7132; neighbours 2 Ta at 1.97–2.10 Å, 2 Sn at 2.48–2.58 Å
O ×1 at 0.3158 0.0242 0.3407; neighbours 2 Ta at 1.98–2.00 Å, 1 Sn at 2.35 Å
O ×1 at 0.6959 0.0246 0.7121; neighbours 2 Ta at 1.91–2.16 Å, 2 Sn at 2.59–2.71 Å
Volume 150.6 Å³ per formula unit, formation energy -619 kcal/mol

---

### SnTe3O8
Space group Ia-3 (No. 206), 96 atoms in the conventional cell
Cell: a = 11.099 Å
Sn ×8 at 0.0000 0.0000 0.0000; neighbours 6 O at 2.04 Å
Te ×24 at 0.2500 0.7064 0.0000; neighbours 4 O at 1.88–2.12 Å
O ×16 at 0.6669 0.1669 0.3331; neighbours 3 Te at 2.12 Å
O ×48 at 0.1372 0.8993 0.5688; neighbours 1 Te at 1.88 Å, 1 Sn at 2.04 Å
Volume 170.9 Å³ per formula unit, formation energy -377 kcal/mol

---

### TiSnO4
Space group Cmmm (No. 65), 12 atoms in the conventional cell
Cell: a = 6.580 Å, b = 6.603 Å, c = 3.057 Å
Ti ×2 at 0.5000 0.0000 0.0000; neighbours 6 O at 1.96 Å
Sn ×2 at 0.0000 0.0000 0.5000; neighbours 6 O at 2.03–2.07 Å
O ×4 at 0.2026 0.0000 0.0000; neighbours 1 Ti at 1.96 Å, 2 Sn at 2.03 Å
O ×4 at 0.5000 0.8129 0.5000; neighbours 2 Ti at 1.97 Å, 1 Sn at 2.07 Å
Volume 66.4 Å³ per formula unit, formation energy -362 kcal/mol

---

### Ti7Sn3O20
Space group Cmmm (No. 65), 60 atoms in the conventional cell
Cell: a = 6.538 Å, b = 6.539 Å, c = 15.089 Å
Ti ×4 at 0.5000 0.5000 0.2017; neighbours 6 O at 1.94–1.97 Å
Ti ×4 at 0.5000 0.5000 0.4028; neighbours 6 O at 1.94–1.97 Å
Ti ×2 at 0.5000 0.0000 0.5000; neighbours 6 O at 1.94–2.00 Å
Ti ×4 at 0.5000 0.0000 0.9005; neighbours 6 O at 1.94–1.96 Å
Sn ×2 at 0.5000 0.5000 0.0000; neighbours 6 O at 2.04 Å
Sn ×4 at 0.5000 0.0000 0.2999; neighbours 6 O at 2.04 Å
O ×8 at 0.1998 0.0000 0.8957; neighbours 2 Ti at 1.96 Å, 1 Sn at 2.05 Å
O ×8 at 0.1880 0.0000 0.3015; neighbours 2 Ti at 1.94–1.96 Å, 1 Sn at 2.04 Å
O ×4 at 0.1941 0.0000 0.5000; neighbours 3 Ti at 1.94–2.00 Å
O ×8 at 0.5000 0.7998 0.8036; neighbours 2 Ti at 1.96 Å, 1 Sn at 2.04 Å
O ×4 at 0.5000 0.8120 0.0000; neighbours 2 Ti at 1.94 Å, 1 Sn at 2.04 Å
O ×8 at 0.5000 0.8011 0.5952; neighbours 2 Ti at 1.94–1.97 Å, 1 Sn at 2.05 Å
Volume 322.6 Å³ per formula unit, formation energy -1981 kcal/mol